Ternary oxides from MoO3 and oxides of the alkali metals (calculated, from a machine-learned potential, ±16 kJ/mol)

element,reaction,energy per formula unit of product (kJ/mol)
Li,2 Li2O + MoO3 ⟶ Li4MoO5,-245
Na,2 Na2O + MoO3 ⟶ Na4MoO5,-388
K,2 K2O + MoO3 ⟶ K4MoO5,-482


Ternary oxides from P2O5 and oxides of group 5 (±11 kJ/mol)

{"element": "V", "reaction": "V2O5 + P2O5 -> 2 VPO5", "energy per formula unit of product (kJ/mol)": "-86"}
{"element": "Nb", "reaction": "Nb2O5 + P2O5 -> 2 NbPO5", "energy per formula unit of product (kJ/mol)": "-123"}
{"element": "Ta", "reaction": "Ta2O5 + P2O5 -> 2 TaPO5", "energy per formula unit of product (kJ/mol)": "-125"}


Average voltages against Mg, lowest structures at 0 K (±0.12 V)

composition without Mg,step,Mg per unit of it,voltage against Mg metal (V)
CoP3O9,CoP3O9 to MgCo4P12O36,0 to 0.25,3.97
CoVO4,CoVO4 to MgCo2V2O8,0 to 0.5,3.14
CrO2,CrO2 to MgCr2O4,0 to 0.5,3.11
CrVO4,CrVO4 to MgCrVO4,0 to 1,2.30


Ternary oxides from WO3 and oxides of the alkali metals (±18 kJ/mol)

element	reaction	reaction energy per formula unit formed (kJ/mol)
Li	Li2O + 2 WO3 = Li2W2O7	-175
Na	Na2O + 2 WO3 = Na2W2O7	-304
K	K2O + 2 WO3 = K2W2O7	-429
Rb	Rb2O + 2 WO3 = Rb2W2O7	-458


Average voltages against Mg, lowest structures at 0 K

- BiO3: step MgBi2O6 to MgBiO3, Mg per unit of it 0.5 to 1, voltage against Mg metal 2.98 V, ± 0.12 V
- Ca4FeSi8O24: step Ca8Mg5Fe2Si16O48 to Ca4Mg3FeSi8O24, Mg per unit of it 2.5 to 3, voltage against Mg metal 2.92 V, ± 0.3 V
- CeTi2O6: step CeTi2O6 to MgCe2Ti4O12, Mg per unit of it 0 to 0.5, voltage against Mg metal 1.76 V, ± 0.14 V
- CoLa4O8: step CoLa4O8 to MgCoLa4O8, Mg per unit of it 0 to 1, voltage against Mg metal 2.71 V, ± 0.13 V


Crystal structures (±3 kJ/mol per atom)

### AuCl5O18
Space group C2/c (No. 15), 96 atoms in the conventional cell
Cell: a = 16.602 Å, b = 5.206 Å, c = 17.443 Å, β = 105.79 °
Au ×4 at 0.2500 0.2500 0.5000; neighbours 4 O at 1.98 Å
Cl ×8 at 0.3174 0.7055 0.1812; neighbours 4 O at 1.41–1.55 Å
Cl ×4 at 0.0000 0.8993 0.2500; neighbours 2 O at 1.41 Å
Cl ×8 at 0.8868 0.8943 0.9659; neighbours 3 O at 1.44–1.63 Å
O ×8 at 0.9890 0.2893 0.1202
O ×8 at 0.8589 0.1887 0.9766; neighbours 1 Cl at 1.63 Å, 1 Au at 1.98 Å
O ×8 at 0.1837 0.6296 0.8928; neighbours 1 Cl at 1.55 Å, 1 Au at 2.00 Å
O ×8 at 0.0284 0.2378 0.6929; neighbours 1 Cl at 1.41 Å
O ×8 at 0.9445 0.8287 0.0414; neighbours 1 Cl at 1.44 Å
O ×8 at 0.8493 0.9566 0.1687; neighbours 1 Cl at 1.44 Å
O ×8 at 0.8750 0.6609 0.7434; neighbours 1 Cl at 1.42 Å
O ×8 at 0.7643 0.3081 0.8103; neighbours 1 Cl at 1.41 Å
O ×8 at 0.3101 0.7531 0.4508; neighbours 1 Cl at 1.45 Å
Volume 362.7 Å³ per formula unit, formation energy 873 kJ/mol

### CrP4O12
Space group P-1 (No. 2), 34 atoms in the conventional cell
Cell: a = 7.247 Å, b = 8.084 Å, c = 8.097 Å, α = 110.73 °, β = 104.83 °, γ = 99.80 °
Cr ×2 at 0.7357 0.1381 0.8610; neighbours 6 O at 1.79–1.95 Å
P ×2 at 0.5941 0.4065 0.7026; neighbours 4 O at 1.44–1.60 Å
P ×2 at 0.9183 0.2831 0.6218; neighbours 4 O at 1.44–1.61 Å
P ×2 at 0.2969 0.9294 0.7782; neighbours 4 O at 1.49–1.59 Å
P ×2 at 0.1913 0.2070 0.0518; neighbours 4 O at 1.49–1.58 Å
O ×2 at 0.7760 0.4167 0.6297; neighbours 2 P at 1.58–1.61 Å
O ×2 at 0.2349 0.1121 0.8644; neighbours 2 P at 1.58 Å
O ×2 at 0.1918 0.8790 0.3512; neighbours 1 P at 1.53 Å, 1 Cr at 1.89 Å
O ×2 at 0.4720 0.9751 0.7187; neighbours 1 P at 1.50 Å, 1 Cr at 1.91 Å
O ×2 at 0.1120 0.8038 0.5990; neighbours 2 P at 1.56–1.61 Å
O ×2 at 0.3519 0.6685 0.1414; neighbours 1 P at 1.58 Å, 1 Cr at 1.79 Å
O ×2 at 0.8134 0.9190 0.8507; neighbours 1 P at 1.49 Å, 1 Cr at 1.93 Å
O ×2 at 0.3255 0.8404 0.9121; neighbours 1 P at 1.49 Å, 1 Cr at 1.95 Å
O ×2 at 0.8773 0.6126 0.2634; neighbours 1 P at 1.44 Å
O ×2 at 0.5990 0.6829 0.4427; neighbours 1 P at 1.44 Å
O ×2 at 0.9928 0.7311 0.9865; neighbours 1 P at 1.50 Å, 1 Cr at 1.91 Å
O ×2 at 0.3750 0.3812 0.1711; neighbours 2 P at 1.56–1.60 Å
Volume 205.3 Å³ per formula unit, formation energy -3675 kJ/mol


Crystal structures (±0.7 kcal/mol per atom)

### Zn2MnSbO6
Space group P2_1/m (No. 11), 20 atoms in the conventional cell
Cell: a = 5.236 Å, b = 7.498 Å, c = 5.248 Å, β = 93.85 °
Mn ×2 at 0.5000 0.5000 0.5000; neighbours 6 O at 1.91–2.19 Å
Zn ×2 at 0.9445 0.7500 0.4784; neighbours 4 O at 2.05–2.14 Å
Zn ×2 at 0.4822 0.7500 0.9624; neighbours 4 O at 1.98–2.11 Å
Sb ×2 at 0.0000 0.5000 0.0000; neighbours 6 O at 1.92–2.05 Å
O ×2 at 0.9160 0.2500 0.1279; neighbours 2 Sb at 2.05 Å, 2 Zn at 2.11–2.14 Å
O ×2 at 0.5767 0.7500 0.6011; neighbours 2 Mn at 1.98 Å, 2 Zn at 1.99–2.07 Å
O ×4 at 0.8207 0.4371 0.6705; neighbours 1 Mn at 1.91 Å, 1 Sb at 1.97 Å, 1 Zn at 2.05 Å
O ×4 at 0.3064 0.0700 0.8433; neighbours 1 Sb at 1.92 Å, 1 Zn at 1.98 Å, 1 Mn at 2.19 Å
Volume 102.8 Å³ per formula unit, formation energy -410 kcal/mol

### Na4Zn2In2SiS5O24
Space group P1 (No. 1), 114 atoms in the conventional cell
Cell: a = 8.745 Å, b = 8.784 Å, c = 21.951 Å, α = 89.95 °, β = 89.31 °, γ = 60.17 °
Na: neighbours 6 to 8 O at 2.22–3.02 Å
Zn: neighbours 5 to 6 O at 1.87–2.31 Å
In: neighbours 6 O at 1.98–2.31 Å
Si: neighbours 4 O at 1.60–1.66 Å
S: neighbours 4 O at 1.44–1.50 Å
O: neighbours 0 to 1 S at 1.44–1.50 Å, 0 to 1 Zn at 1.87–2.31 Å, 0 to 3 Na at 2.22–3.02 Å, 0 to 1 In at 1.98–2.31 Å, 0 to 1 Si at 1.60–1.66 Å
Volume 487.6 Å³ per formula unit, formation energy -1693 kcal/mol

### CuNd2O4
Space group Cmce (No. 64), 28 atoms in the conventional cell
Cell: a = 5.229 Å, b = 12.564 Å, c = 5.476 Å
Nd ×8 at 0.0000 0.6387 0.0156; neighbours 9 O at 2.24–3.27 Å
Cu ×4 at 0.5000 0.5000 0.0000; neighbours 6 O at 1.90–2.38 Å
O ×8 at 0.2500 0.9835 0.2500; neighbours 2 Cu at 1.90 Å, 4 Nd at 2.49–2.68 Å
O ×8 at 0.0000 0.8130 0.9284; neighbours 5 Nd at 2.24–3.27 Å, 1 Cu at 2.38 Å
Volume 89.9 Å³ per formula unit, formation energy -464 kcal/mol


Solid-state reactions, energies at 0 K

Ga2O3 + 2 Nd2O3 = Nd4Ga2O9
Formation energies (eV): Ga2O3 -11.388; Nd2O3 -18.724; Nd4Ga2O9 -49.470.
ΔE = 1×(-49.470) − 1×(-11.388) − 2×(-18.724) ≈ -0.63 ± 0.2 eV

2 B2O3 + CuO = CuB4O7
Formation energies (eV): B2O3 -13.42; CuO -1.61; CuB4O7 -28.97.
ΔE = 1×(-28.97) − 2×(-13.42) − 1×(-1.61) = -0.52 ± 0.2 eV